Crystal structures of CuNi3O4 (calculated, machine-learned potential, ±1.2 kcal/mol)

A) Cmmm, 73.1 Å³ per formula unit, energy above the lowest 3.1 kcal/mol; a = 5.806 Å, b = 8.714 Å, c = 2.891 Å
   Cu (0.000, 0.000, 0.500): 6 O at 2.00–2.35 Å
   Ni (0.500, 0.000, 0.500): 6 O at 2.00–2.10 Å
   Ni (0.750, 0.750, 0.000): 6 O at 2.06–2.18 Å
   O (0.000, 0.730, 0.500): 5 Ni at 2.00–2.06 Å, 1 Cu at 2.35 Å
   O (0.763, 0.000, 0.000): 2 Cu at 2.00 Å, 4 Ni at 2.10–2.18 Å

B) C2/m, 73.4 Å³ per formula unit, energy above the lowest 0.0 kcal/mol; a = 5.235 Å, b = 2.879 Å, c = 9.787 Å, β = 95.4 °
   Cu (0.500, 0.500, 0.000): 4 O at 1.98 Å
   Ni (0.707, 0.500, 0.747): 6 O at 2.03–2.12 Å
   Ni (0.500, 0.000, 0.500): 6 O at 2.07–2.11 Å
   O (0.647, 0.500, 0.377): 6 Ni at 2.07–2.12 Å
   O (0.954, 0.500, 0.134): 2 Cu at 1.98 Å, 3 Ni at 2.03–2.08 Å

* * *

Relaxed crystal structures (±0.7 kcal/mol per atom)

Cu2NiMn3O8
Space group R-3m (No. 166), 42 atoms in the conventional cell
Cell: a = 5.782 Å, c = 14.470 Å
Mn ×9; neighbours 6 O at 1.91–1.96 Å
Cu ×6; neighbours 4 O at 1.98 Å
Ni ×3; neighbours 6 O at 2.04 Å
O ×6; neighbours 3 Mn at 1.96 Å, 1 Cu at 1.99 Å
O ×18; neighbours 2 Mn at 1.91 Å, 1 Cu at 1.98 Å, 1 Ni at 2.04 Å
Volume 139.7 Å³ per formula unit, formation energy -499 kcal/mol

Li10ZnP4S16
Space group P1 (No. 1), 62 atoms in the conventional cell
Cell: a = 7.752 Å, b = 12.175 Å, c = 12.830 Å, α = 90.11 °, β = 90.03 °, γ = 90.16 °
Li: neighbours 4 S at 2.33–2.61 Å
Zn: neighbours 4 S at 2.31–2.40 Å
P: neighbours 4 S at 1.99–2.10 Å
S: neighbours 1 P at 1.99–2.10 Å, 1 to 3 Li at 2.33–2.61 Å, 0 to 1 Zn at 2.31–2.40 Å
Volume 605.5 Å³ per formula unit, formation energy -737 kcal/mol

NiNb3S6
Space group P6_322 (No. 182), 20 atoms in the conventional cell
Cell: a = 5.743 Å, c = 11.856 Å
Nb ×2; neighbours 6 S at 2.47 Å
Nb ×4; neighbours 6 S at 2.45–2.50 Å
Ni ×2; neighbours 6 S at 2.38 Å
S ×12; neighbours 1 Ni at 2.38 Å, 3 Nb at 2.45–2.50 Å
Volume 169.3 Å³ per formula unit, formation energy -270 kcal/mol